# MgFe6O10F2 polymorphs (calculated, from a machine-learned potential, ±3 kcal/mol)

A) P-1, 200.7 Å³ per formula unit, relative energy 16.3 kcal/mol; a = 5.626 Å, b = 5.722 Å, c = 7.412 Å, α = 109.5 °, β = 97.5 °, γ = 111.3 °
   Mg: 4 O at 1.98 Å, 2 F at 2.02 Å
   Fe: 4 to 5 O at 1.82–2.11 Å, 0 to 2 F at 2.06–2.44 Å, 0 to 1 Fe at 2.64 Å
   O: 2 to 3 Fe at 1.82–2.11 Å, 0 to 1 Mg at 1.98 Å
   F: 1 Mg at 2.02 Å, 3 Fe at 2.06–2.44 Å

B) P1, 204.6 Å³ per formula unit, relative energy 22.9 kcal/mol; a = 4.983 Å, b = 5.581 Å, c = 7.520 Å, α = 82.0 °, β = 84.6 °, γ = 82.3 °
   Mg: 4 O at 1.92–2.03 Å, 2 F at 2.00–2.08 Å
   Fe: 4 to 5 O at 1.72–2.14 Å, 0 to 2 F at 2.02–2.39 Å
   O: 2 to 3 Fe at 1.72–2.14 Å, 0 to 1 Mg at 1.92–2.03 Å
   F: 2 to 3 Fe at 2.02–2.39 Å, 1 Mg at 2.00–2.08 Å

C) P1, 202.5 Å³ per formula unit, relative energy 16.9 kcal/mol; a = 5.614 Å, b = 5.812 Å, c = 7.399 Å, α = 107.0 °, β = 97.5 °, γ = 113.9 °
   Mg: 1 F at 1.94 Å, 5 O at 1.95–2.17 Å
   Fe: 4 to 5 O at 1.71–2.09 Å, 0 to 2 F at 1.91–2.25 Å
   O: 2 to 3 Fe at 1.71–2.09 Å, 0 to 1 Mg at 1.95–2.17 Å
   F: 0 to 1 Mg at 1.94 Å, 2 to 3 Fe at 1.91–2.25 Å

D) P1, 199.2 Å³ per formula unit, relative energy 2.3 kcal/mol; a = 5.006 Å, b = 5.543 Å, c = 7.331 Å, α = 82.2 °, β = 84.3 °, γ = 82.7 °
   Mg: 1 F at 1.90 Å, 5 O at 1.96–2.18 Å
   Fe: 4 to 5 O at 1.78–2.09 Å, 0 to 2 F at 1.97–2.20 Å
   O: 2 to 3 Fe at 1.78–2.09 Å, 0 to 1 Mg at 1.96–2.18 Å
   F: 0 to 1 Mg at 1.90 Å, 2 Fe at 1.97–2.20 Å

E) Pm, 196.8 Å³ per formula unit, relative energy 0.0 kcal/mol; a = 4.924 Å, b = 2.939 Å, c = 13.801 Å, β = 99.9 °
   Mg: 2 F at 1.89 Å, 4 O at 1.95–2.16 Å
   Fe: 4 to 6 O at 1.81–2.17 Å, 0 to 2 F at 2.05–2.27 Å
   O: 3 Fe at 1.81–2.17 Å, 0 to 2 Mg at 1.95–2.16 Å
   F: 0 to 2 Mg at 1.89 Å, 1 to 3 Fe at 2.05–2.27 Å

F) P1, 198.6 Å³ per formula unit, relative energy 16.6 kcal/mol; a = 4.905 Å, b = 5.484 Å, c = 7.492 Å, α = 83.1 °, β = 85.1 °, γ = 84.5 °
   Mg: 4 O at 1.93–2.00 Å, 2 F at 1.99 Å
   Fe: 4 to 5 O at 1.77–2.27 Å, 0 to 2 F at 2.09–2.48 Å
   O: 2 to 3 Fe at 1.77–2.27 Å, 0 to 1 Mg at 1.93–2.00 Å
   F: 1 Mg at 1.99 Å, 3 Fe at 2.09–2.48 Å

G) P1, 200.3 Å³ per formula unit, relative energy 11.4 kcal/mol; a = 5.563 Å, b = 5.737 Å, c = 7.396 Å, α = 109.7 °, β = 98.1 °, γ = 109.8 °
   Mg: 5 O at 1.95–2.15 Å, 1 F at 1.96 Å
   Fe: 4 to 5 O at 1.83–2.20 Å, 0 to 2 F at 1.97–2.29 Å
   O: 2 to 3 Fe at 1.83–2.20 Å, 0 to 1 Mg at 1.95–2.15 Å
   F: 2 to 3 Fe at 1.97–2.29 Å, 0 to 1 Mg at 1.96 Å

H) P1, 204.7 Å³ per formula unit, relative energy 7.9 kcal/mol; a = 5.525 Å, b = 5.828 Å, c = 6.956 Å, α = 72.4 °, β = 73.6 °, γ = 83.0 °
   Mg: 2 F at 1.94–2.03 Å, 4 O at 1.99–2.10 Å
   Fe: 4 to 5 O at 1.81–2.22 Å, 0 to 2 F at 1.93–2.15 Å
   O: 2 to 3 Fe at 1.81–2.22 Å, 0 to 1 Mg at 1.99–2.10 Å
   F: 1 Mg at 1.94–2.03 Å, 1 to 2 Fe at 1.93–2.15 Å

* * *

# Relaxed crystal structures (±1.2 kcal/mol per atom)

MgFe6O7F5
Space group Pm (No. 6), 19 atoms in the conventional cell
Cell: a = 5.031 Å, b = 8.689 Å, c = 5.065 Å, β = 101.59 °
Mg ×1 at 0.5369 0.0000 0.0544; neighbours 3 O at 1.94–2.21 Å, 3 F at 1.95 Å
Fe ×2 at 0.0148 0.6767 0.9686; neighbours 3 O at 1.92–1.96 Å, 3 F at 1.94–2.22 Å
Fe ×1 at 0.0430 0.0000 0.0072; neighbours 3 O at 1.98–2.00 Å, 3 F at 2.03–2.08 Å
Fe ×1 at 0.5610 0.5000 0.4292; neighbours 4 O at 1.97 Å, 1 F at 1.98 Å
Fe ×2 at 0.4115 0.8076 0.5501; neighbours 4 O at 1.85–1.98 Å, 1 F at 2.26 Å
O ×2 at 0.2352 0.1647 0.8408; neighbours 3 Fe at 1.88–2.00 Å, 1 Mg at 2.21 Å
O ×2 at 0.2792 0.6573 0.2984; neighbours 3 Fe at 1.85–1.98 Å
O ×1 at 0.3292 0.0000 0.3389; neighbours 1 Mg at 1.94 Å, 3 Fe at 1.98 Å
O ×2 at 0.7080 0.6698 0.6729; neighbours 3 Fe at 1.92–1.97 Å
F ×1 at 0.1730 0.5000 0.8218; neighbours 2 Fe at 1.94 Å
F ×1 at 0.6908 0.0000 0.7310; neighbours 1 Mg at 1.95 Å, 3 Fe at 2.03–2.26 Å
F ×1 at 0.7927 0.5000 0.1573; neighbours 3 Fe at 1.98–2.22 Å
F ×2 at 0.8089 0.8381 0.1609; neighbours 1 Mg at 1.96 Å, 2 Fe at 2.08 Å
Volume 216.9 Å³ per formula unit, formation energy -897 kcal/mol

Sr2CoWO6
Space group Fm-3m (No. 225), 40 atoms in the conventional cell
Cell: a = 7.899 Å
Sr ×8 at 0.2500 0.7500 0.2500; neighbours 12 O at 2.79 Å
Co ×4 at 0.0000 0.0000 0.0000; neighbours 6 O at 2.04 Å
W ×4 at 0.0000 0.0000 0.5000; neighbours 6 O at 1.91 Å
O ×24 at 0.0000 0.2587 0.0000; neighbours 1 W at 1.91 Å, 1 Co at 2.04 Å, 4 Sr at 2.79 Å
Volume 123.2 Å³ per formula unit, formation energy -611 kcal/mol
Same arrangement of atoms: Ba2HoPaO6, Na2LiScF6, K2LiCeCl6, RbK2SbBr6

CsMg6Nb
Space group P1 (No. 1), 8 atoms in the conventional cell
Cell: a = 3.206 Å, b = 8.333 Å, c = 8.381 Å, α = 85.62 °, β = 79.08 °, γ = 89.96 °
Cs ×1 at 0.7270 0.9904 0.9830; neighbours 2 Cs at 3.21 Å, 12 Mg at 3.62–4.80 Å, 1 Nb at 5.09 Å
Mg ×1 at 0.4723 0.9969 0.5600; neighbours 10 Mg at 3.01–3.41 Å, 3 Cs at 3.78–4.75 Å
Mg ×1 at 0.2171 0.5349 0.0726; neighbours 2 Nb at 3.09 Å, 4 Mg at 3.12–3.22 Å, 2 Cs at 4.09–4.18 Å
Mg ×1 at 0.0961 0.2237 0.3097; neighbours 6 Mg at 2.91–3.21 Å, 2 Nb at 2.94 Å, 2 Cs at 3.75–3.84 Å
Mg ×1 at 0.9204 0.6514 0.6895; neighbours 6 Mg at 2.90–3.41 Å, 2 Nb at 3.23–3.26 Å, 1 Cs at 3.86 Å
Mg ×1 at 0.9325 0.3090 0.6465; neighbours 6 Mg at 2.90–3.21 Å, 2 Nb at 2.99 Å, 2 Cs at 3.69–4.80 Å
Mg ×1 at 0.0772 0.7923 0.3445; neighbours 2 Nb at 2.90 Å, 6 Mg at 2.99–3.22 Å, 2 Cs at 3.62–3.70 Å
Nb ×1 at 0.5573 0.5014 0.3943; neighbours 10 Mg at 2.90–3.26 Å, 2 Nb at 3.21 Å, 1 Cs at 5.09 Å
Volume 219.2 Å³ per formula unit, formation energy 59 kcal/mol

* * *

# MgFe12O12F12 polymorphs (±20 kJ/mol)

A) Pm, 405.2 Å³ per formula unit, energy above the lowest 137.1 kJ/mol
   Mg: 3 F at 1.93–2.09 Å, 3 O at 1.95–2.02 Å
   Fe: 0 to 5 O at 1.78–2.35 Å, 1 to 6 F at 1.91–2.34 Å
   O: 3 Fe at 1.78–2.35 Å, 0 to 2 Mg at 1.95–2.02 Å
   F: 2 to 3 Fe at 1.91–2.34 Å, 0 to 2 Mg at 1.93–2.09 Å
B) Pm, 408.9 Å³ per formula unit, energy above the lowest 58.3 kJ/mol
   Mg: 5 F at 1.96–2.01 Å, 1 O at 1.98 Å
   Fe: 0 to 5 O at 1.83–2.13 Å, 1 to 6 F at 1.96–2.26 Å
   O: 3 Fe at 1.83–2.13 Å, 0 to 1 Mg at 1.98 Å
   F: 1 to 3 Fe at 1.96–2.26 Å, 0 to 2 Mg at 1.96–2.01 Å
C) Pm, 402.0 Å³ per formula unit, energy above the lowest 230.3 kJ/mol
   Mg: 4 O at 1.92–2.06 Å
   Fe: 1 to 6 F at 1.96–2.20 Å, 0 to 4 O at 1.84–2.11 Å
   O: 2 to 3 Fe at 1.84–2.11 Å, 0 to 2 Mg at 1.92–2.06 Å
   F: 3 Fe at 1.96–2.20 Å
D) Pm, 413.7 Å³ per formula unit, energy above the lowest 132.5 kJ/mol
   Mg: 6 F at 1.90–2.14 Å
   Fe: 0 to 5 O at 1.80–2.00 Å, 0 to 6 F at 1.96–2.43 Å
   O: 3 Fe at 1.80–2.00 Å
   F: 0 to 2 Mg at 1.90–2.14 Å, 1 to 3 Fe at 1.96–2.43 Å
E) Cm, 406.3 Å³ per formula unit, energy above the lowest 0.0 kJ/mol
   Mg: 5 F at 1.98–2.05 Å, 1 O at 1.99 Å
   Fe: 0 to 5 O at 1.84–2.17 Å, 1 to 6 F at 1.87–2.41 Å
   O: 3 to 4 Fe at 1.84–2.17 Å, 0 to 1 Mg at 1.99 Å
   F: 2 to 3 Fe at 1.87–2.41 Å, 0 to 2 Mg at 1.98–2.05 Å
F) Pm, 415.8 Å³ per formula unit, energy above the lowest 90.7 kJ/mol
   Mg: 6 F at 1.90–2.02 Å
   Fe: 0 to 5 O at 1.80–2.07 Å, 0 to 6 F at 1.99–2.38 Å
   O: 3 to 4 Fe at 1.80–2.07 Å
   F: 0 to 2 Mg at 1.90–2.02 Å, 1 to 3 Fe at 1.99–2.38 Å

* * *

# Mixtures of solids and their lowest-energy products at 0 K

FeF3 + AsF5: no products of lower energy found
3 Ta2O5 + 9 MgO ⟶ 2 Mg4Ta2O9 + MgTa2O6   -2.52 ± 0.6 eV
DyCl3 + Cu: no products of lower energy found
LaI3 + Sc: no products of lower energy found
Zn3N2 + 3 Mn ⟶ 3 Zn + Mn3N2   -1.52 ± 0.7 eV
3 NiSe + 2 Dy ⟶ 3 Ni + Dy2Se3   -8.42 ± 0.3 eV
AcCl3 + Os: no products of lower energy found
AlCl3 + ErCl3: no products of lower energy found

* * *

# Li2FeOF3 polymorphs (±7 meV/atom)

a) P4_1, 70.9 Å³ per formula unit, energy above the lowest 0 meV/atom; a = 5.830 Å, c = 8.347 Å
   Li: 3 to 5 F at 1.88–2.07 Å, 1 O at 1.93–2.06 Å
   Fe: 2 O at 1.84–1.87 Å, 4 F at 1.96–2.15 Å
   O: 2 Fe at 1.84–1.87 Å, 2 Li at 1.93–2.06 Å
   F: 2 to 3 Li at 1.88–2.07 Å, 1 to 2 Fe at 1.96–2.15 Å

b) C2/m, 70.9 Å³ per formula unit, energy above the lowest 27 meV/atom; a = 10.040 Å, b = 5.876 Å, c = 5.797 Å, β = 124.0 °
   Li: 3 to 6 F at 1.91–2.05 Å, 0 to 2 O at 1.92–2.05 Å
   Fe: 2 O at 1.88 Å, 4 F at 1.99–2.07 Å
   O: 2 Fe at 1.88 Å, 2 Li at 1.92–2.05 Å
   F: 2 to 3 Li at 1.91–2.05 Å, 1 to 2 Fe at 1.99–2.07 Å

c) C2/m, 69.9 Å³ per formula unit, energy above the lowest 21 meV/atom; a = 9.672 Å, b = 2.915 Å, c = 10.179 Å, β = 102.9 °
   Li: 2 to 6 F at 1.92–2.19 Å, 0 to 4 O at 2.13 Å
   Fe: 3 F at 1.87–2.04 Å, 3 O at 1.93–2.07 Å
   O: 3 Fe at 1.93–2.07 Å, 2 Li at 2.13 Å
   F: 2 to 5 Li at 1.92–2.19 Å, 0 to 2 Fe at 1.87–2.04 Å

d) Cm, 70.1 Å³ per formula unit, energy above the lowest 5 meV/atom; a = 10.107 Å, b = 5.773 Å, c = 5.844 Å, β = 124.6 °
   Li: 4 to 5 F at 1.84–2.13 Å, 0 to 2 O at 2.03–2.08 Å
   Fe: 2 O at 1.80–1.86 Å, 2 to 4 F at 1.90–2.09 Å
   O: 2 Fe at 1.80–1.86 Å, 2 Li at 2.03–2.08 Å
   F: 2 to 4 Li at 1.84–2.13 Å, 0 to 2 Fe at 1.90–2.09 Å

e) Pc, 70.5 Å³ per formula unit, energy above the lowest 40 meV/atom; a = 5.218 Å, b = 5.657 Å, c = 9.614 Å, β = 96.2 °
   Li: 3 to 5 F at 1.92–2.27 Å, 1 to 2 O at 2.00–2.12 Å
   Fe: 2 O at 1.84–1.91 Å, 4 F at 1.95–2.09 Å
   O: 2 Fe at 1.84–1.91 Å, 2 to 3 Li at 2.00–2.12 Å
   F: 2 to 4 Li at 1.92–2.27 Å, 1 to 2 Fe at 1.95–2.09 Å

* * *

# Relaxed crystal structures (±0.05 eV per atom)

### LiFe3O2F6
Space group P2_1/c (No. 14), 24 atoms in the conventional cell
Cell: a = 5.446 Å, b = 4.601 Å, c = 10.143 Å, β = 96.26 °
Li ×2 at 0.5000 0.5000 0.0000; neighbours 6 F at 1.93–2.10 Å
Fe ×2 at 0.0000 0.0000 0.0000; neighbours 2 O at 1.92 Å, 4 F at 1.97 Å
Fe ×4 at 0.2291 0.4806 0.2462; neighbours 2 O at 1.88–1.92 Å, 4 F at 1.97–2.03 Å
O ×4 at 0.0211 0.1832 0.1714; neighbours 3 Fe at 1.88–1.92 Å
F ×4 at 0.2208 0.6887 0.0761; neighbours 2 Fe at 1.97 Å, 1 Li at 1.98 Å
F ×4 at 0.7207 0.8017 0.0725; neighbours 1 Li at 1.93 Å, 2 Fe at 1.98–2.01 Å
F ×4 at 0.5225 0.2879 0.1847; neighbours 2 Fe at 1.99–2.03 Å, 1 Li at 2.10 Å
Volume 126.3 Å³ per formula unit, formation energy -29.48 eV per formula unit

### Tb6Cr4Al43
Space group P6_3/mcm (No. 193), 106 atoms in the conventional cell
Cell: a = 10.855 Å, c = 17.585 Å
Tb ×12 at 0.4697 0.0000 0.4047; neighbours 15 Al at 3.04–3.42 Å, 1 Tb at 3.42 Å, 1 Cr at 3.51 Å
Al ×24 at 0.2329 0.3918 0.3352; neighbours 1 Cr at 2.65 Å, 8 Al at 2.69–3.00 Å, 2 Tb at 3.05–3.28 Å
Al ×12 at 0.8433 0.0000 0.8851; neighbours 2 Cr at 2.64–2.66 Å, 9 Al at 2.69–2.95 Å, 1 Tb at 3.42 Å
Al ×12 at 0.7485 0.0000 0.4701; neighbours 9 Al at 2.71–2.93 Å, 1 Cr at 2.78 Å, 2 Tb at 3.23 Å
Al ×12 at 0.4527 0.5971 0.2500; neighbours 1 Cr at 2.64 Å, 7 Al at 2.71–2.81 Å, 2 Tb at 3.04 Å
Al ×12 at 0.2470 0.4940 0.5000; neighbours 6 Al at 2.71–2.81 Å, 4 Tb at 3.06–3.35 Å
Al ×8 at 0.3333 0.6667 0.3726; neighbours 9 Al at 2.70–2.81 Å, 3 Tb at 3.20 Å
Al ×6 at 0.8545 0.0000 0.2500; neighbours 2 Cr at 2.51 Å, 10 Al at 2.74–2.89 Å
Cr ×6 at 0.2662 0.0000 0.2500; neighbours 10 Al at 2.51–2.66 Å, 2 Tb at 3.51 Å
Cr ×2 at 0.0000 0.0000 0.5000; neighbours 12 Al at 2.64–2.78 Å
Volume 897.3 Å³ per formula unit, formation energy -15.53 eV per formula unit
Same arrangement of atoms: Er6Mn4Al43, Ho6Mn4Al43, Sm6V4Al43, Ho6V4Al43

* * *

# Relaxed crystal structure (±0.7 kcal/mol per atom)

### MgFe12O12F12
Space group Pm (No. 6), 37 atoms in the conventional cell
Cell: a = 9.636 Å, b = 3.052 Å, c = 14.125 Å, β = 91.62 °
Mg ×1 at 0.7380 0.5000 0.6817; neighbours 6 F at 1.90–2.02 Å
Fe ×1 at 0.0095 0.0000 0.0099; neighbours 5 O at 1.96–2.09 Å, 1 F at 2.10 Å
Fe ×1 at 0.0040 0.0000 0.3196; neighbours 3 O at 1.87–1.93 Å, 3 F at 2.03–2.11 Å
Fe ×1 at 0.0200 0.0000 0.6526; neighbours 6 F at 1.97–2.13 Å
Fe ×1 at 0.7751 0.5000 0.1679; neighbours 3 O at 1.86–1.97 Å, 3 F at 2.09–2.15 Å
Fe ×1 at 0.7827 0.5000 0.4505; neighbours 3 O at 1.87–1.89 Å, 1 F at 2.22 Å
Fe ×1 at 0.7350 0.5000 0.9620; neighbours 5 O at 1.80–2.50 Å, 1 F at 2.11 Å
Fe ×1 at 0.5094 0.0000 0.3420; neighbours 3 O at 1.91 Å, 3 F at 2.09–2.17 Å
Fe ×1 at 0.4619 0.0000 0.9953; neighbours 4 O at 1.88–1.98 Å, 2 F at 2.26 Å
Fe ×1 at 0.4467 0.0000 0.6680; neighbours 3 O at 1.86–1.90 Å, 3 F at 2.13 Å
Fe ×1 at 0.2602 0.5000 0.1518; neighbours 3 O at 1.87–1.90 Å, 3 F at 2.13 Å
Fe ×1 at 0.2810 0.5000 0.4829; neighbours 3 O at 1.88–1.90 Å, 3 F at 2.02–2.19 Å
Fe ×1 at 0.2561 0.5000 0.8335; neighbours 3 O at 1.88–1.91 Å, 3 F at 2.07 Å
O ×1 at 0.9224 0.5000 0.2561; neighbours 3 Fe at 1.86–1.93 Å
O ×1 at 0.9182 0.5000 0.9396; neighbours 3 Fe at 1.80–2.01 Å
O ×1 at 0.8289 0.0000 0.0890; neighbours 5 Fe at 1.97–2.50 Å
O ×1 at 0.8861 0.0000 0.4226; neighbours 3 Fe at 1.87 Å
O ×1 at 0.6371 0.0000 0.9247; neighbours 3 Fe at 1.86–1.98 Å
O ×1 at 0.6022 0.5000 0.3943; neighbours 3 Fe at 1.89–1.91 Å
O ×1 at 0.3849 0.5000 0.9358; neighbours 3 Fe at 1.88 Å
O ×1 at 0.3874 0.5000 0.5982; neighbours 3 Fe at 1.90 Å
O ×1 at 0.3528 0.0000 0.1039; neighbours 3 Fe at 1.88–1.90 Å
O ×1 at 0.3569 0.0000 0.4260; neighbours 3 Fe at 1.88–1.91 Å
O ×1 at 0.3235 0.0000 0.7670; neighbours 3 Fe at 1.86–1.91 Å
O ×1 at 0.1020 0.5000 0.0721; neighbours 3 Fe at 1.87–1.96 Å
F ×1 at 0.8922 0.5000 0.5911; neighbours 1 Mg at 1.99 Å, 3 Fe at 2.13–2.22 Å
F ×1 at 0.8415 0.0000 0.7351; neighbours 2 Mg at 1.96 Å, 1 Fe at 2.10 Å
F ×1 at 0.6642 0.0000 0.2336; neighbours 3 Fe at 2.09–2.17 Å
F ×1 at 0.6488 0.0000 0.6082; neighbours 2 Mg at 2.02 Å, 1 Fe at 2.14 Å
F ×1 at 0.5950 0.5000 0.0741; neighbours 4 Fe at 2.11–2.26 Å
F ×1 at 0.5623 0.5000 0.7402; neighbours 1 Mg at 1.90 Å, 2 Fe at 2.13 Å
F ×1 at 0.4132 0.5000 0.2634; neighbours 3 Fe at 2.09–2.13 Å
F ×1 at 0.1725 0.0000 0.2361; neighbours 3 Fe at 2.03–2.13 Å
F ×1 at 0.1475 0.0000 0.8977; neighbours 3 Fe at 2.07–2.10 Å
F ×1 at 0.1546 0.0000 0.5503; neighbours 3 Fe at 1.97–2.19 Å
F ×1 at 0.1188 0.5000 0.3888; neighbours 3 Fe at 2.02–2.11 Å
F ×1 at 0.0929 0.5000 0.7337; neighbours 3 Fe at 2.02–2.08 Å
Volume 415.2 Å³ per formula unit, formation energy -1803 kcal/mol